# Polymorphs of CrVO3 (calculated, ±0.8 kcal/mol)

1) P1, 49.4 Å³ per formula unit, relative energy 13.4 kcal/mol; a = 4.950 Å, b = 5.303 Å, c = 8.600 Å, α = 81.7 °, β = 77.4 °, γ = 63.9 °
   V: 6 O at 1.94–2.10 Å
   Cr: 6 O at 1.94–2.08 Å
   O: 1 to 3 Cr at 1.94–2.08 Å, 1 to 3 V at 1.94–2.10 Å
2) P1, 48.9 Å³ per formula unit, relative energy 0.0 kcal/mol; a = 4.975 Å, b = 5.392 Å, c = 8.619 Å, α = 74.5 °, β = 90.0 °, γ = 62.5 °
   V: 6 O at 1.96–2.07 Å, 1 Cr at 2.70 Å
   Cr: 6 O at 1.96–2.02 Å, 1 V at 2.70 Å
   O: 1 to 3 Cr at 1.96–2.02 Å, 1 to 3 V at 1.96–2.07 Å
3) P1, 48.9 Å³ per formula unit, relative energy 0.3 kcal/mol; a = 4.986 Å, b = 5.387 Å, c = 8.610 Å, α = 74.7 °, β = 90.0 °, γ = 62.5 °
   V: 6 O at 1.94–2.06 Å, 0 to 1 V at 2.73 Å, 0 to 1 Cr at 2.70 Å
   Cr: 6 O at 1.95–2.03 Å, 0 to 1 V at 2.70 Å
   O: 1 to 3 Cr at 1.95–2.03 Å, 1 to 3 V at 1.94–2.06 Å
4) C2, 48.9 Å³ per formula unit, relative energy 0.2 kcal/mol; a = 9.548 Å, b = 4.988 Å, c = 8.608 Å, β = 107.3 °
   V: 6 O at 1.94–2.06 Å, 0 to 1 Cr at 2.70 Å, 0 to 1 V at 2.73 Å
   Cr: 6 O at 1.96–2.03 Å, 0 to 1 V at 2.70 Å
   O: 1 to 3 V at 1.94–2.06 Å, 1 to 3 Cr at 1.96–2.03 Å

---

# Crystal structures (±0.05 eV per atom)

### MgCrV3S8
Space group R3m (No. 160), 39 atoms in the conventional cell
Cell: a = 6.846 Å, c = 17.137 Å
Mg ×3 at 0.6667 0.3333 0.4639; neighbours 4 S at 2.33–2.36 Å
V ×9 at 0.6208 0.8104 0.3285; neighbours 6 S at 2.29–2.50 Å
Cr ×3 at 0.3333 0.6667 0.1710; neighbours 6 S at 2.39–2.42 Å
S ×9 at 0.9960 0.4980 0.2508; neighbours 2 V at 2.29 Å, 1 Cr at 2.42 Å
S ×9 at 0.8504 0.7008 0.4113; neighbours 1 Mg at 2.36 Å, 1 Cr at 2.39 Å, 2 V at 2.50 Å
S ×3 at 0.0000 0.0000 0.2666; neighbours 1 Mg at 2.33 Å, 3 V at 2.49 Å
S ×3 at 0.3333 0.6667 0.4193; neighbours 3 V at 2.31 Å
Volume 231.9 Å³ per formula unit, formation energy -13.63 eV per formula unit

### Nb3Co3C
Space group Fd-3m (No. 227), 112 atoms in the conventional cell, origin choice 2
Cell: a = 11.306 Å
Nb ×48 at 0.3750 0.5724 0.8750; neighbours 2 C at 2.16 Å, 6 Co at 2.76–2.83 Å, 8 Nb at 2.95–3.16 Å
Co ×16 at 0.5000 0.5000 0.5000; neighbours 6 Co at 2.42 Å, 6 Nb at 2.83 Å
Co ×32 at 0.7030 0.7030 0.7030; neighbours 6 Co at 2.42–2.50 Å, 6 Nb at 2.76–2.83 Å
C ×16 at 0.5000 0.5000 0.0000; neighbours 6 Nb at 2.16 Å
Volume 90.3 Å³ per formula unit, formation energy -2.34 eV per formula unit
Same arrangement of atoms: Mo3Ni3C, W3Ni3C, Ta3Co3C, W3Co3C

---

# Polymorphs of MgCrVP2O8F2 (±2 kcal/mol)

1) P-1, 171.2 Å³ per formula unit, relative energy 0.0 kcal/mol
   Mg: 4 O at 2.02 Å, 2 F at 2.04 Å
   V: 4 O at 1.95 Å, 2 F at 2.04 Å
   Cr: 2 F at 1.95 Å, 4 O at 1.95 Å
   P: 4 O at 1.51–1.56 Å
   O: 1 P at 1.51–1.56 Å, 0 to 1 V at 1.95 Å, 0 to 1 Cr at 1.95 Å, 0 to 1 Mg at 2.02 Å
   F: 1 Cr at 1.95 Å, 1 Mg at 2.04 Å, 1 V at 2.04 Å

2) P1, 171.0 Å³ per formula unit, relative energy 0.4 kcal/mol
   Mg: 1 F at 1.93 Å, 4 O at 2.04–2.07 Å
   V: 4 O at 1.86–2.04 Å, 2 F at 1.93–2.05 Å
   Cr: 2 F at 1.87–1.98 Å, 4 O at 1.91–2.01 Å
   P: 4 O at 1.50–1.57 Å
   O: 1 P at 1.50–1.57 Å, 0 to 1 V at 1.86–2.04 Å, 0 to 1 Mg at 2.04–2.07 Å, 0 to 1 Cr at 1.91–2.01 Å
   F: 1 Cr at 1.87–1.98 Å, 1 V at 1.93–2.05 Å, 0 to 1 Mg at 1.93 Å

---

# Polymorphs of Mg14VCr (±7 meV/atom)

a) P-6m2, 343.0 Å³ per formula unit, relative energy 3 meV/atom; a = 6.279 Å, c = 10.047 Å
   Mg: 10 to 12 Mg at 3.03–3.25 Å, 0 to 2 V at 3.05–3.14 Å, 0 to 2 Cr at 3.07–3.14 Å
   V: 12 Mg at 3.05–3.14 Å
   Cr: 12 Mg at 3.07–3.14 Å

b) Amm2, 341.7 Å³ per formula unit, relative energy 0 meV/atom; a = 10.070 Å, b = 6.223 Å, c = 10.904 Å
   Mg: 8 to 12 Mg at 3.03–3.21 Å, 0 to 2 V at 3.00–3.17 Å, 0 to 2 Cr at 3.00–3.15 Å
   V: 10 Mg at 3.00–3.17 Å, 2 Cr at 3.11 Å
   Cr: 10 Mg at 3.00–3.15 Å, 2 V at 3.11 Å